## Crystal structures (calculated, ±1.2 kcal/mol per atom)

### HfCuGe
Space group I4/mmm (No. 139), 12 atoms in the conventional cell
Cell: a = 3.752 Å, c = 13.459 Å
Hf ×4 at 0.0000 0.0000 0.3290; neighbours 5 Ge at 2.72 Å, 4 Cu at 2.97 Å, 8 Hf at 3.40–3.75 Å
Cu ×4 at 0.5000 0.0000 0.0000; neighbours 4 Ge at 2.53 Å, 4 Cu at 2.65 Å, 4 Hf at 2.97 Å
Ge ×4 at 0.0000 0.0000 0.1257; neighbours 4 Cu at 2.53 Å, 5 Hf at 2.72 Å
Volume 47.4 Å³ per formula unit, formation energy −42 kcal/mol
Same arrangement of atoms: NdScSb, YTiGe, MgHoSn, MgTbSn

---

### HfCuGe2
Space group P4/nmm (No. 129), 8 atoms in the conventional cell, origin choice 2
Cell: a = 3.768 Å, c = 8.994 Å
Hf ×2 at 0.7500 0.7500 0.7626; neighbours 8 Ge at 2.77–2.85 Å, 4 Cu at 3.02 Å, 4 Hf at 3.77 Å
Cu ×2 at 0.2500 0.7500 0.5000; neighbours 4 Ge at 2.46 Å, 4 Cu at 2.66 Å, 4 Hf at 3.02 Å
Ge ×2 at 0.2500 0.7500 0.0000; neighbours 4 Ge at 2.66 Å, 4 Hf at 2.85 Å
Ge ×2 at 0.7500 0.7500 0.3233; neighbours 4 Cu at 2.46 Å, 4 Hf at 2.77 Å
Volume 63.9 Å³ per formula unit, formation energy −44 kcal/mol
Same arrangement of atoms: ZrCuGe2, ZrNiP2, HoCuAs2, NdAuSb2

---

### HfCuGe
Space group Pnma (No. 62), 12 atoms in the conventional cell
Cell: a = 6.466 Å, b = 3.934 Å, c = 7.364 Å
Hf ×4 at 0.0123 0.7500 0.3077; neighbours 6 Ge at 2.77–3.39 Å, 6 Cu at 2.85–3.00 Å, 6 Hf at 3.34–3.93 Å
Cu ×4 at 0.1671 0.7500 0.9239; neighbours 4 Ge at 2.40–2.54 Å, 6 Hf at 2.85–3.00 Å, 2 Cu at 3.13 Å
Ge ×4 at 0.7762 0.7500 0.8964; neighbours 4 Cu at 2.40–2.54 Å, 6 Hf at 2.77–3.39 Å
Volume 46.8 Å³ per formula unit, formation energy −41 kcal/mol